# Crystal structures (calculated, ±3 kJ/mol per atom)

### Na5FeP2O8F2
Space group Pbca (No. 61), 288 atoms in the conventional cell
Cell: a = 11.563 Å, b = 21.697 Å, c = 13.644 Å
Na ×8 at 0.6686 0.1327 0.2485; neighbours 4 O at 2.25–2.31 Å, 1 F at 2.65 Å
Na ×8 at 0.6605 0.1250 0.5029; neighbours 4 O at 2.25–2.38 Å, 2 F at 2.36–2.37 Å
Na ×8 at 0.9233 0.1251 0.3762; neighbours 4 O at 2.25–2.43 Å, 2 F at 2.31–2.41 Å
Na ×8 at 0.7682 0.4985 0.1305; neighbours 2 F at 2.19–2.30 Å, 4 O at 2.28–2.78 Å
Na ×8 at 0.6681 0.3777 0.2478; neighbours 4 O at 2.26–2.32 Å, 2 F at 2.72–2.84 Å
Na ×8 at 0.0176 0.4959 0.2654; neighbours 2 F at 2.18–2.23 Å, 3 O at 2.34–2.57 Å
Na ×8 at 0.0054 0.2435 0.2554; neighbours 2 F at 2.40–2.53 Å, 4 O at 2.40–2.58 Å
Na ×8 at 0.6657 0.1171 0.0023; neighbours 2 F at 2.23–2.84 Å, 4 O at 2.25–2.39 Å
Na ×8 at 0.9164 0.3813 0.3803; neighbours 2 F at 2.23–2.72 Å, 5 O at 2.27–2.94 Å
Na ×8 at 0.7490 0.2582 0.1133; neighbours 5 O at 2.30–2.76 Å, 2 F at 2.49–2.51 Å
Fe ×4 at 0.5000 0.0000 0.5000; neighbours 2 F at 1.95 Å, 4 O at 1.97–2.00 Å
Fe ×8 at 0.5013 0.2498 0.5069; neighbours 4 O at 1.95–2.03 Å, 2 F at 2.00–2.02 Å
Fe ×4 at 0.5000 0.0000 0.0000; neighbours 2 F at 1.97 Å, 4 O at 1.99 Å
P ×8 at 0.9125 0.1273 0.1186; neighbours 4 O at 1.51–1.56 Å
P ×8 at 0.7518 0.0091 0.3807; neighbours 4 O at 1.52–1.56 Å
P ×8 at 0.7454 0.2575 0.3766; neighbours 4 O at 1.52–1.56 Å
P ×8 at 0.9261 0.3723 0.1234; neighbours 4 O at 1.52–1.56 Å
O ×8 at 0.9748 0.3941 0.2207; neighbours 1 P at 1.52 Å, 3 Na at 2.30–2.34 Å
O ×8 at 0.9727 0.4127 0.0381; neighbours 1 P at 1.55 Å, 1 Fe at 1.99 Å, 2 Na at 2.39–2.43 Å
O ×8 at 0.7482 0.3275 0.3812; neighbours 1 P at 1.52 Å, 3 Na at 2.25–2.32 Å
O ×8 at 0.9840 0.0842 0.0514; neighbours 1 P at 1.55 Å, 1 Fe at 1.97 Å, 2 Na at 2.34–2.57 Å
O ×8 at 0.6603 0.2304 0.4545; neighbours 1 P at 1.56 Å, 1 Fe at 2.02 Å, 2 Na at 2.38–2.41 Å
O ×8 at 0.7487 0.0789 0.3743; neighbours 1 P at 1.52 Å, 3 Na at 2.25–2.27 Å
O ×8 at 0.7096 0.2355 0.2748; neighbours 1 P at 1.52 Å, 3 Na at 2.30–2.40 Å
O ×8 at 0.8668 0.2303 0.4024; neighbours 1 P at 1.56 Å, 1 Fe at 2.03 Å, 2 Na at 2.40–2.58 Å
O ×8 at 0.7949 0.3713 0.1222; neighbours 1 P at 1.52 Å, 4 Na at 2.25–2.78 Å
O ×8 at 0.7910 0.1022 0.1298; neighbours 1 P at 1.51 Å, 3 Na at 2.25–2.35 Å
O ×8 at 0.9705 0.3056 0.1030; neighbours 1 P at 1.56 Å, 1 Fe at 1.96 Å, 2 Na at 2.51–2.76 Å
O ×8 at 0.8709 0.4839 0.4055; neighbours 1 P at 1.56 Å, 1 Fe at 2.00 Å, 2 Na at 2.31–2.57 Å
O ×8 at 0.7079 0.4791 0.2864; neighbours 1 P at 1.52 Å, 3 Na at 2.28–2.34 Å
O ×8 at 0.9747 0.1363 0.2158; neighbours 1 P at 1.52 Å, 3 Na at 2.28–2.41 Å
O ×8 at 0.6674 0.4893 0.4668; neighbours 1 P at 1.56 Å, 1 Fe at 2.00 Å, 2 Na at 2.36 Å
O ×8 at 0.9067 0.1901 0.0633; neighbours 1 P at 1.56 Å, 1 Fe at 1.95 Å, 2 Na at 2.44–2.94 Å
F ×8 at 0.5546 0.3101 0.1106; neighbours 1 Fe at 2.02 Å, 5 Na at 2.23–2.72 Å
F ×8 at 0.5795 0.1887 0.0938; neighbours 1 Fe at 2.00 Å, 5 Na at 2.23–2.65 Å
F ×8 at 0.5449 0.0350 0.1278; neighbours 1 Fe at 1.97 Å, 4 Na at 2.18–2.84 Å
F ×8 at 0.5976 0.4598 0.0973; neighbours 1 Fe at 1.95 Å, 5 Na at 2.19–2.84 Å
Volume 213.9 Å³ per formula unit, formation energy -4446 kJ/mol

### Na6PbO5
Space group I4mm (No. 107), 24 atoms in the conventional cell
Cell: a = 7.676 Å, c = 5.507 Å
Na ×8 at 0.1989 0.8011 0.5966; neighbours 5 O at 2.38–2.49 Å
Na ×4 at 0.5000 0.0000 0.6954; neighbours 4 O at 2.20–2.27 Å
Pb ×2 at 0.0000 0.0000 0.0366; neighbours 5 O at 2.09–2.16 Å
O ×8 at 0.2712 0.0000 0.9350; neighbours 1 Pb at 2.16 Å, 6 Na at 2.20–2.49 Å
O ×2 at 0.5000 0.5000 0.9164; neighbours 1 Pb at 2.09 Å, 4 Na at 2.38 Å
Volume 162.2 Å³ per formula unit, formation energy -1716 kJ/mol

### LiFeOF
Space group P2/m (No. 10), 16 atoms in the conventional cell
Cell: a = 2.937 Å, b = 4.409 Å, c = 11.720 Å, β = 92.36 °
Li ×2 at 0.5207 0.0000 0.3749; neighbours 4 F at 1.99–2.16 Å, 2 O at 2.20 Å
Li ×2 at 0.4761 0.0000 0.8751; neighbours 4 F at 2.06–2.08 Å, 2 O at 2.21 Å
Fe ×2 at 0.0419 0.5000 0.2497; neighbours 4 O at 1.99–2.16 Å, 2 F at 2.20 Å
Fe ×1 at 0.0000 0.5000 0.5000; neighbours 4 O at 1.99–2.16 Å, 2 F at 2.20 Å
Fe ×1 at 0.0000 0.5000 0.0000; neighbours 4 O at 1.99–2.16 Å, 2 F at 2.20 Å
O ×2 at 0.5204 0.5000 0.3749; neighbours 4 Fe at 1.99–2.16 Å, 2 Li at 2.20 Å
O ×2 at 0.4376 0.5000 0.8751; neighbours 4 Fe at 1.99–2.16 Å, 2 Li at 2.21 Å
F ×1 at 0.0000 0.0000 0.5000; neighbours 4 Li at 1.99–2.16 Å, 2 Fe at 2.20 Å
F ×2 at 0.9595 0.0000 0.7504; neighbours 4 Li at 1.99–2.16 Å, 2 Fe at 2.20 Å
F ×1 at 0.0000 0.0000 0.0000; neighbours 4 Li at 2.07 Å, 2 Fe at 2.20 Å
Volume 37.9 Å³ per formula unit, formation energy -846 kJ/mol